Relaxed crystal structures (computed, machine-learned potential, ±0.03 eV/atom)

MgCu2La2O6
Space group P1 (No. 1), 11 atoms in the conventional cell
Cell: a = 5.534 Å, b = 5.834 Å, c = 5.854 Å, α = 92.23 °, β = 115.27 °, γ = 112.91 °
La ×1 at 0.5922 0.8527 0.2982; neighbours 6 O at 2.30–2.59 Å
La ×1 at 0.4007 0.1238 0.7373; neighbours 7 O at 2.31–3.30 Å
Mg ×1 at 0.9199 0.7787 0.9290; neighbours 4 O at 1.94–2.04 Å
Cu ×1 at 0.9935 0.4639 0.4944; neighbours 4 O at 1.90–2.07 Å
Cu ×1 at 0.0886 0.2876 0.0781; neighbours 4 O at 1.90–1.97 Å
O ×1 at 0.0496 0.5866 0.1848; neighbours 2 Cu at 1.95–2.07 Å, 1 Mg at 1.96 Å, 2 La at 2.54–3.30 Å
O ×1 at 0.9278 0.7358 0.5996; neighbours 1 Cu at 1.90 Å, 1 Mg at 1.96 Å, 2 La at 2.30–2.46 Å
O ×1 at 0.5527 0.7822 0.8849; neighbours 1 Mg at 1.94 Å, 2 La at 2.34–2.50 Å
O ×1 at 0.8500 0.2317 0.6995; neighbours 2 Cu at 1.97–2.00 Å, 3 La at 2.43–3.27 Å
O ×1 at 0.3181 0.1018 0.0941; neighbours 1 Cu at 1.94 Å, 1 Mg at 2.04 Å, 2 La at 2.32–2.48 Å
O ×1 at 0.0688 0.1981 0.3811; neighbours 2 Cu at 1.90 Å, 2 La at 2.31–2.44 Å
Volume 152.6 Å³ per formula unit, formation energy -2.339 eV/atom

---

MgCu4La3P4O2
Space group P4mm (No. 99), 14 atoms in the conventional cell
Cell: a = 4.000 Å, c = 15.212 Å
La ×1 at 0.0000 0.0000 0.9282; neighbours 6 P at 2.90–3.54 Å, 4 Cu at 3.11 Å, 4 Mg at 3.79 Å, 4 La at 4.00 Å
La ×1 at 0.0000 0.0000 0.4163; neighbours 4 O at 2.36 Å, 4 P at 3.32 Å, 4 Cu at 3.57 Å
La ×1 at 0.5000 0.5000 0.5799; neighbours 4 O at 2.36 Å, 4 P at 3.33 Å, 4 Cu at 3.54 Å
Mg ×1 at 0.5000 0.5000 0.0945; neighbours 4 Cu at 2.78 Å, 4 P at 2.85 Å, 4 La at 3.79 Å
Cu ×2 at 0.0000 0.5000 0.2216; neighbours 4 P at 2.35–2.54 Å, 2 Mg at 2.78 Å, 4 Cu at 2.83 Å, 2 La at 3.57 Å
Cu ×2 at 0.5000 0.0000 0.7719; neighbours 4 P at 2.31–2.59 Å, 4 Cu at 2.83 Å, 4 La at 3.11–3.54 Å
P ×1 at 0.5000 0.5000 0.3026; neighbours 4 Cu at 2.35 Å, 4 La at 3.32 Å
P ×1 at 0.0000 0.0000 0.6955; neighbours 4 Cu at 2.31 Å, 5 La at 3.33–3.54 Å
P ×1 at 0.0000 0.0000 0.1190; neighbours 4 Cu at 2.54 Å, 4 Mg at 2.85 Å, 1 La at 2.90 Å
P ×1 at 0.5000 0.5000 0.8806; neighbours 4 Cu at 2.59 Å, 4 La at 2.92 Å
O ×2 at 0.0000 0.5000 0.4981; neighbours 4 La at 2.36 Å
Volume 243.4 Å³ per formula unit, formation energy -1.435 eV/atom